Mg23T6C in Fm-3m (No. 225): T = La, Pr, Sm and Gd (computed, machine-learned potential, ±0.05 eV per atom)

compound  a (Å)   volume per formula unit (Å³)  energy of formation (eV per formula unit)
Mg23La6C  14.479  758.9                         -4.08
Mg23Pr6C  14.343  737.6                         -3.73
Mg23Sm6C  14.262  725.2                         -3.34
Mg23Gd6C  14.204  716.4                         -3.23